## Relaxed crystal structure (calculated, ±0.03 eV per atom)

### MgMoW2Te2Se2S2
Space group P3m1 (No. 156), 10 atoms in the conventional cell
Cell: a = 3.299 Å, c = 22.467 Å
Mg ×1 at 0.0000 0.0000 0.8358; neighbours 1 Se at 2.92 Å, 1 Te at 3.08 Å
Te ×1 at 0.0000 0.0000 0.9730; neighbours 3 Mo at 2.68 Å, 1 Mg at 3.08 Å, 6 Te at 3.30 Å
Te ×1 at 0.0000 0.0000 0.1409; neighbours 3 Mo at 2.68 Å, 6 Te at 3.30 Å
Mo ×1 at 0.6667 0.3333 0.0567; neighbours 6 Te at 2.68 Å, 6 Mo at 3.30 Å
W ×1 at 0.6667 0.3333 0.6317; neighbours 6 Se at 2.53 Å
W ×1 at 0.0000 0.0000 0.3526; neighbours 6 S at 2.44 Å
Se ×1 at 0.0000 0.0000 0.5576; neighbours 3 W at 2.53 Å
Se ×1 at 0.0000 0.0000 0.7059; neighbours 3 W at 2.53 Å, 1 Mg at 2.92 Å
S ×1 at 0.6667 0.3333 0.4202; neighbours 3 W at 2.44 Å
S ×1 at 0.6667 0.3333 0.2849; neighbours 3 W at 2.44 Å
Volume 211.8 Å³ per formula unit, formation energy -4.85 eV per formula unit